# Relaxed crystal structures (calculated, ±0.03 eV per atom)

Na5Mn4Si6O18
Space group Pmn2_1 (No. 31), 66 atoms in the conventional cell
Cell: a = 10.282 Å, b = 7.378 Å, c = 10.222 Å
Na ×2 at 0.0000 0.7573 0.2940; neighbours 8 O at 2.48–2.70 Å
Na ×4 at 0.2657 0.7723 0.5364; neighbours 8 O at 2.28–2.85 Å
Na ×4 at 0.2643 0.7311 0.0597; neighbours 8 O at 2.27–2.84 Å
Mn ×2 at 0.0000 0.9852 0.0308; neighbours 6 O at 2.19–2.35 Å
Mn ×2 at 0.0000 0.2463 0.7978; neighbours 6 O at 2.15–2.22 Å
Mn ×2 at 0.0000 0.7126 0.7917; neighbours 4 O at 2.02–2.30 Å
Mn ×2 at 0.0000 0.5056 0.5506; neighbours 6 O at 2.12–2.44 Å
Si ×2 at 0.0000 0.4990 0.0765; neighbours 4 O at 1.60–1.64 Å
Si ×4 at 0.2765 0.5315 0.7932; neighbours 4 O at 1.60–1.64 Å
Si ×4 at 0.2235 0.0282 0.3039; neighbours 4 O at 1.60–1.64 Å
Si ×2 at 0.0000 0.0002 0.5222; neighbours 4 O at 1.61–1.64 Å
O ×4 at 0.1616 0.9564 0.1695; neighbours 1 Si at 1.60 Å, 1 Mn at 2.19 Å, 3 Na at 2.27–2.56 Å
O ×2 at 0.0000 0.8171 0.6091; neighbours 1 Si at 1.62 Å, 2 Mn at 2.02–2.38 Å, 2 Na at 2.85 Å
O ×2 at 0.0000 0.3022 0.0114; neighbours 1 Si at 1.60 Å, 2 Mn at 2.22–2.35 Å, 2 Na at 2.48 Å
O ×4 at 0.2310 0.2486 0.2977; neighbours 2 Si at 1.62 Å, 2 Na at 2.68 Å
O ×4 at 0.1642 0.5413 0.4281; neighbours 1 Si at 1.60 Å, 1 Mn at 2.12 Å, 3 Na at 2.28–2.70 Å
O ×2 at 0.0000 0.6825 0.9890; neighbours 1 Si at 1.62 Å, 2 Mn at 2.03–2.27 Å, 2 Na at 2.84 Å
O ×4 at 0.3671 0.5302 0.2461; neighbours 1 Si at 1.62 Å, 3 Mn at 2.21–2.44 Å, 1 Na at 2.63 Å
O ×4 at 0.3634 0.9603 0.3548; neighbours 1 Si at 1.61 Å, 2 Mn at 2.15–2.32 Å, 1 Na at 2.53 Å
O ×2 at 0.0000 0.1993 0.5861; neighbours 1 Si at 1.61 Å, 2 Mn at 2.19–2.29 Å, 2 Na at 2.49 Å
O ×4 at 0.1268 0.5248 0.1722; neighbours 2 Si at 1.64 Å, 3 Na at 2.37–2.82 Å
O ×4 at 0.1259 0.9773 0.4258; neighbours 2 Si at 1.64 Å, 3 Na at 2.37–2.79 Å
Volume 387.7 Å³ per formula unit, formation energy -86.90 eV per formula unit

Na2Mn2Si2O7
Space group P2_1/c (No. 14), 52 atoms in the conventional cell
Cell: a = 5.728 Å, b = 13.212 Å, c = 10.346 Å, β = 122.83 °
Na ×4 at 0.0166 0.2471 0.8050; neighbours 5 O at 2.28–2.76 Å
Na ×4 at 0.2927 0.1669 0.1240; neighbours 6 O at 2.28–3.02 Å
Mn ×4 at 0.8429 0.0075 0.2055; neighbours 4 O at 2.02–2.09 Å
Mn ×4 at 0.4496 0.0834 0.6126; neighbours 6 O at 2.02–2.58 Å
Si ×4 at 0.2119 0.8835 0.5276; neighbours 4 O at 1.60–1.66 Å
Si ×4 at 0.6271 0.1704 0.9495; neighbours 4 O at 1.60–1.69 Å
O ×4 at 0.5759 0.2055 0.4649; neighbours 2 Si at 1.66–1.69 Å, 1 Mn at 2.58 Å, 2 Na at 2.76–3.02 Å
O ×4 at 0.7912 0.0354 0.5933; neighbours 1 Si at 1.64 Å, 3 Mn at 2.08–2.39 Å
O ×4 at 0.8927 0.1344 0.1141; neighbours 1 Si at 1.62 Å, 1 Mn at 2.02 Å, 2 Na at 2.28–2.31 Å
O ×4 at 0.0819 0.1647 0.5226; neighbours 1 Si at 1.60 Å, 1 Mn at 2.08 Å, 2 Na at 2.38–2.48 Å
O ×4 at 0.6749 0.1627 0.8108; neighbours 1 Si at 1.60 Å, 1 Mn at 2.02 Å, 2 Na at 2.28–3.00 Å
O ×4 at 0.6336 0.0578 0.3079; neighbours 1 Si at 1.63 Å, 2 Mn at 2.09–2.19 Å, 1 Na at 2.34 Å
O ×4 at 0.3460 0.1182 0.9196; neighbours 1 Si at 1.62 Å, 1 Mn at 2.02 Å, 2 Na at 2.33–2.38 Å
Volume 164.5 Å³ per formula unit, formation energy -34.30 eV per formula unit

Na2MnTi3Si4O22
Space group P1 (No. 1), 32 atoms in the conventional cell
Cell: a = 5.600 Å, b = 7.235 Å, c = 11.678 Å, α = 95.44 °, β = 97.07 °, γ = 103.49 °
Na ×1 at 0.3865 0.6907 0.7425; neighbours 7 O at 2.31–2.97 Å
Na ×1 at 0.9780 0.4379 0.6086; neighbours 5 O at 2.29–2.72 Å
Ti ×1 at 0.2342 0.8990 0.0708; neighbours 5 O at 1.79–2.03 Å
Ti ×1 at 0.1352 0.8487 0.4489; neighbours 5 O at 1.76–2.53 Å
Ti ×1 at 0.5177 0.1922 0.7642; neighbours 5 O at 1.75–2.07 Å
Mn ×1 at 0.9381 0.8957 0.7062; neighbours 5 O at 1.86–2.13 Å
Si ×1 at 0.4515 0.2705 0.5473; neighbours 4 O at 1.61–1.64 Å
Si ×1 at 0.5949 0.6676 0.4748; neighbours 4 O at 1.61–1.64 Å
Si ×1 at 0.8672 0.5876 0.8937; neighbours 4 O at 1.60–1.66 Å
Si ×1 at 0.7306 0.9459 0.9447; neighbours 4 O at 1.60–1.64 Å
O ×1 at 0.8046 0.7535 0.3964; neighbours 1 Si at 1.62 Å, 1 Ti at 1.82 Å
O ×1 at 0.7262 0.0047 0.8125; neighbours 1 Si at 1.64 Å, 1 Mn at 2.05 Å, 1 Ti at 2.06 Å, 1 Na at 2.59 Å
O ×1 at 0.5775 0.5213 0.1426; neighbours 1 O at 1.21 Å
O ×1 at 0.5154 0.9997 0.0097; neighbours 1 Si at 1.60 Å, 1 Ti at 1.83 Å
O ×1 at 0.8897 0.3076 0.3262; neighbours 1 O at 1.21 Å
O ×1 at 0.6478 0.7722 0.6069; neighbours 1 Si at 1.61 Å, 1 Mn at 1.86 Å, 1 Na at 2.31 Å
O ×1 at 0.2534 0.1119 0.4550; neighbours 1 Si at 1.61 Å, 1 Ti at 1.86 Å
O ×1 at 0.4296 0.3930 0.1735; neighbours 1 O at 1.21 Å
O ×1 at 0.7069 0.3695 0.8835; neighbours 1 Si at 1.61 Å, 1 Ti at 1.84 Å
O ×1 at 0.9763 0.6433 0.7782; neighbours 1 Si at 1.60 Å, 1 Mn at 2.13 Å, 2 Na at 2.34–2.36 Å
O ×1 at 0.1676 0.8786 0.2370; neighbours 1 O at 1.33 Å, 2 Ti at 2.03–2.53 Å
O ×1 at 0.4095 0.9458 0.2343; neighbours 1 O at 1.33 Å, 1 Ti at 2.00 Å
O ×1 at 0.3410 0.3503 0.6598; neighbours 1 Si at 1.63 Å, 1 Ti at 2.07 Å, 2 Na at 2.29–2.50 Å
O ×1 at 0.2356 0.0538 0.7921; neighbours 1 Ti at 1.75 Å, 1 Mn at 1.89 Å, 1 Na at 2.97 Å
O ×1 at 0.3259 0.6822 0.4142; neighbours 1 Si at 1.61 Å, 1 Ti at 1.84 Å
O ×1 at 0.5963 0.4419 0.4820; neighbours 2 Si at 1.62–1.64 Å, 1 Na at 2.45 Å
O ×1 at 0.0044 0.0226 0.0223; neighbours 1 Si at 1.63 Å, 1 Ti at 1.80 Å
O ×1 at 0.6548 0.1794 0.6209; neighbours 1 Si at 1.64 Å, 1 Ti at 1.93 Å, 1 Na at 2.31 Å
O ×1 at 0.9276 0.2209 0.2397; neighbours 1 O at 1.21 Å
O ×1 at 0.1292 0.8201 0.5966; neighbours 1 Ti at 1.76 Å, 1 Mn at 1.89 Å, 2 Na at 2.49–2.72 Å
O ×1 at 0.6660 0.7126 0.9213; neighbours 2 Si at 1.63 Å, 1 Na at 2.42 Å
O ×1 at 0.0960 0.6580 0.0055; neighbours 1 Si at 1.66 Å, 1 Ti at 1.79 Å
Volume 452.8 Å³ per formula unit, formation energy -75.14 eV per formula unit

NaSmMnWO6
Space group F-43m (No. 216), 40 atoms in the conventional cell
Cell: a = 7.861 Å
Na ×4 at 0.0000 0.0000 0.5000; neighbours 12 O at 2.78 Å
Sm ×4 at 0.5000 0.0000 0.5000; neighbours 12 O at 2.78 Å
Mn ×4 at 0.2500 0.7500 0.2500; neighbours 6 O at 2.04 Å
W ×4 at 0.7500 0.7500 0.2500; neighbours 6 O at 1.89 Å
O ×24 at 0.5090 0.2500 0.7500; neighbours 1 W at 1.89 Å, 1 Mn at 2.04 Å, 2 Na at 2.78 Å, 2 Sm at 2.78 Å
Volume 121.4 Å³ per formula unit, formation energy -24.94 eV per formula unit
Same arrangement of atoms: BaTbEuSbO6, BaEuZrSnO6, SrMgPrBiO6, NaBaNdFeO6